# Mg14VMn polymorphs (computed, from a machine-learned potential, ±7 meV/atom)

1) Amm2, 343.0 Å³ per formula unit, energy above the lowest 0 meV/atom; a = 10.089 Å, b = 6.231 Å, c = 10.911 Å
   Mg: 8 to 12 Mg at 3.04–3.21 Å, 0 to 2 V at 3.01–3.17 Å, 0 to 2 Mn at 3.01–3.15 Å
   Mn: 10 Mg at 3.01–3.15 Å, 2 V at 3.12 Å
   V: 10 Mg at 3.01–3.17 Å, 2 Mn at 3.12 Å

2) P-6m2, 344.1 Å³ per formula unit, energy above the lowest 5 meV/atom; a = 6.289 Å, c = 10.047 Å
   Mg: 10 to 12 Mg at 3.05–3.24 Å, 0 to 2 Mn at 3.08–3.14 Å, 0 to 2 V at 3.05–3.14 Å
   Mn: 12 Mg at 3.08–3.14 Å
   V: 12 Mg at 3.05–3.14 Å

* * *

# Mg14VMo polymorphs (±2 kcal/mol)

A) P-6m2, 334.7 Å³ per formula unit, relative energy 13.8 kcal/mol
   Mg: 10 to 12 Mg at 2.96–3.28 Å, 0 to 2 V at 3.06–3.12 Å, 0 to 2 Mo at 2.97–3.12 Å
   V: 12 Mg at 3.06–3.12 Å
   Mo: 12 Mg at 2.97–3.12 Å
B) Pm, 341.0 Å³ per formula unit, relative energy 0.0 kcal/mol
   Mg: 8 to 12 Mg at 2.94–3.36 Å, 0 to 2 V at 2.88–3.39 Å, 0 to 2 Mo at 2.89–3.34 Å
   V: 1 Mo at 2.14 Å, 10 Mg at 2.88–3.39 Å
   Mo: 1 V at 2.14 Å, 10 Mg at 2.89–3.34 Å

* * *

# Mg14VNi polymorphs (±10 kJ/mol)

1) Amm2, 333.0 Å³ per formula unit, relative energy 0.0 kJ/mol
   Mg: 8 to 12 Mg at 2.96–3.27 Å, 0 to 2 Ni at 2.87–3.23 Å, 0 to 2 V at 2.88–3.20 Å
   V: 10 Mg at 2.88–3.20 Å, 2 Ni at 3.14 Å
   Ni: 10 Mg at 2.87–3.23 Å, 2 V at 3.14 Å
2) P-6m2, 330.9 Å³ per formula unit, relative energy 3.0 kJ/mol
   Mg: 10 to 12 Mg at 2.96–3.26 Å, 0 to 2 Ni at 2.94–3.11 Å, 0 to 2 V at 3.07–3.11 Å
   V: 12 Mg at 3.07–3.11 Å
   Ni: 12 Mg at 2.94–3.11 Å